## Relaxed crystal structures (computed, machine-learned potential, ±1.2 kcal/mol per atom)

Eu5Zr3S12
Space group P-62m (No. 189), 20 atoms in the conventional cell
Cell: a = 11.603 Å, c = 3.889 Å
Eu ×3 at 0.2825 0.2825 0.5000; neighbours 7 S at 2.82–2.89 Å
Eu ×2 at 0.6667 0.3333 0.5000; neighbours 9 S at 3.01–3.37 Å
Zr ×3 at 0.6732 0.6732 0.0000; neighbours 6 S at 2.53–2.62 Å
S ×6 at 0.7483 0.1896 0.0000; neighbours 1 Zr at 2.53 Å, 4 Eu at 2.82–3.01 Å
S ×3 at 0.8242 0.8242 0.5000; neighbours 2 Zr at 2.62 Å, 2 Eu at 2.87 Å
S ×3 at 0.5313 0.5313 0.5000; neighbours 2 Zr at 2.55 Å, 3 Eu at 2.89–3.37 Å
Volume 453.5 Å³ per formula unit, formation energy -959 kcal/mol
Same arrangement of atoms: Rb5Tm3I12, Rb5Tm3Br12, K5Tm3I12, Rb5Dy3I12

Sm4NiCd
Space group F-43m (No. 216), 96 atoms in the conventional cell
Cell: a = 13.607 Å
Sm ×16 at 0.8488 0.3488 0.3488; neighbours 3 Ni at 2.82 Å, 3 Cd at 3.43 Å, 9 Sm at 3.49–3.80 Å
Sm ×24 at 0.6901 0.0000 0.0000; neighbours 2 Ni at 2.81 Å, 2 Cd at 3.49 Å, 10 Sm at 3.61–3.66 Å
Sm ×24 at 0.0641 0.2500 0.2500; neighbours 2 Cd at 3.29 Å, 2 Ni at 3.49 Å, 10 Sm at 3.49–3.61 Å
Cd ×16 at 0.0792 0.0792 0.0792; neighbours 3 Cd at 3.05 Å, 9 Sm at 3.29–3.49 Å
Ni ×16 at 0.6422 0.1422 0.1422; neighbours 9 Sm at 2.81–3.49 Å
Volume 157.4 Å³ per formula unit, formation energy -38 kcal/mol
Same arrangement of atoms: MgSm4Ni, MgHo4Ru, MgPr4Ir, Ho4NiCd